# Relaxed crystal structure (computed, ±0.7 kcal/mol per atom)

MoWTe2Se2
Space group P-3m1 (No. 164), 12 atoms in the conventional cell
Cell: a = 3.392 Å, c = 36.944 Å
Te ×2 at 0.3333 0.6667 0.9539
Te ×2 at 0.6667 0.3333 0.1466
Mo ×2 at 0.3333 0.6667 0.7217
W ×2 at 0.3333 0.6667 0.0964
Se ×2 at 0.3333 0.6667 0.3223
Se ×2 at 0.6667 0.3333 0.7658
Volume 184.1 Å³ per formula unit, formation energy -55 kcal/mol
Same arrangement of atoms: MoWTe2S2